# Relaxed crystal structures (calculated, ±0.03 eV/atom)

### Li7MnO4F2
Space group P1 (No. 1), 28 atoms in the conventional cell
Cell: a = 5.265 Å, b = 5.703 Å, c = 9.732 Å, α = 74.41 °, β = 87.48 °, γ = 65.20 °
Li ×1 at 0.9451 0.6998 0.2164; neighbours 2 F at 1.90–1.93 Å, 2 O at 1.91–2.04 Å
Li ×1 at 0.4988 0.6483 0.7453; neighbours 3 O at 1.86–1.97 Å, 1 F at 1.95 Å
Li ×1 at 0.4472 0.6587 0.3831; neighbours 1 F at 1.86 Å, 3 O at 1.96–2.06 Å
Li ×1 at 0.1378 0.1870 0.1372; neighbours 3 F at 1.80–2.01 Å, 1 O at 1.92 Å
Li ×1 at 0.9107 0.4027 0.4399; neighbours 1 F at 1.82 Å, 3 O at 1.85–1.97 Å
Li ×1 at 0.4821 0.3367 0.9607; neighbours 1 F at 1.91 Å, 3 O at 1.93–1.98 Å
Li ×1 at 0.9833 0.0259 0.6363; neighbours 4 O at 2.00–2.36 Å, 1 F at 2.11 Å
Li ×1 at 0.5381 0.6536 0.0775; neighbours 2 O at 1.89–1.95 Å, 2 F at 1.90–2.01 Å
Li ×1 at 0.0149 0.6775 0.5357; neighbours 3 O at 1.85–2.05 Å, 1 F at 1.99 Å
Li ×1 at 0.0091 0.6014 0.9017; neighbours 3 O at 1.85–2.00 Å, 1 F at 1.94 Å
Li ×1 at 0.4825 0.3694 0.6197; neighbours 4 O at 1.87–2.01 Å
Li ×1 at 0.8033 0.1103 0.3111; neighbours 2 F at 1.84–2.33 Å, 2 O at 1.86–1.93 Å
Li ×1 at 0.0003 0.3621 0.7453; neighbours 3 O at 1.84–1.93 Å, 1 F at 1.88 Å
Li ×1 at 0.5099 0.9987 0.8642; neighbours 4 O at 1.93–2.16 Å
Mn ×1 at 0.4560 0.0323 0.4906; neighbours 4 O at 1.91–1.96 Å, 1 F at 2.42 Å
Mn ×1 at 0.9963 0.0061 0.9495; neighbours 4 O at 1.85–1.95 Å, 1 F at 2.52 Å
O ×1 at 0.7292 0.7987 0.3875; neighbours 5 Li at 1.90–2.04 Å, 1 Mn at 1.96 Å
O ×1 at 0.7050 0.2538 0.7963; neighbours 6 Li at 1.90–2.36 Å, 1 Mn at 1.95 Å
O ×1 at 0.8010 0.8011 0.0225; neighbours 1 Mn at 1.85 Å, 4 Li at 1.85–1.95 Å
O ×1 at 0.3045 0.7734 0.5549; neighbours 5 Li at 1.85–2.01 Å, 1 Mn at 1.91 Å
O ×1 at 0.3119 0.7252 0.9056; neighbours 5 Li at 1.86–2.16 Å, 1 Mn at 1.89 Å
O ×1 at 0.6591 0.2482 0.4650; neighbours 5 Li at 1.85–2.14 Å, 1 Mn at 1.91 Å
O ×1 at 0.1816 0.2327 0.9362; neighbours 5 Li at 1.85–1.95 Å, 1 Mn at 1.90 Å
O ×1 at 0.1893 0.2651 0.5921; neighbours 5 Li at 1.84–2.05 Å, 1 Mn at 1.93 Å
F ×1 at 0.1121 0.3124 0.2904; neighbours 4 Li at 1.80–2.33 Å, 1 Mn at 2.42 Å
F ×1 at 0.7280 0.2730 0.1180; neighbours 4 Li at 1.84–2.01 Å, 1 Mn at 2.52 Å
F ×1 at 0.2421 0.8090 0.2058; neighbours 4 Li at 1.86–2.01 Å
F ×1 at 0.8207 0.7369 0.7115; neighbours 5 Li at 1.88–2.11 Å
Volume 127.4 Å³ per formula unit, formation energy -2.355 eV/atom

### Li4Mn2OF7
Space group P1 (No. 1), 14 atoms in the conventional cell
Cell: a = 5.827 Å, b = 5.857 Å, c = 5.908 Å, α = 89.95 °, β = 60.84 °, γ = 61.69 °
Li ×1 at 0.4999 0.5015 0.4983; neighbours 6 F at 1.96–2.12 Å
Li ×1 at 0.9936 0.5093 0.4938; neighbours 5 F at 1.98–2.13 Å, 1 O at 2.00 Å
Li ×1 at 0.7470 0.8962 0.1413; neighbours 3 F at 1.88–2.03 Å, 1 O at 1.91 Å
Li ×1 at 0.2589 0.0993 0.8644; neighbours 4 F at 1.89–2.01 Å
Mn ×1 at 0.9993 0.9891 0.4884; neighbours 1 O at 1.76 Å, 5 F at 1.96–2.13 Å
Mn ×1 at 0.4819 0.5074 0.0082; neighbours 1 O at 2.04 Å, 5 F at 2.06–2.18 Å
O ×1 at 0.0104 0.7689 0.2763; neighbours 2 Mn at 1.76–2.04 Å, 2 Li at 1.91–2.00 Å
F ×1 at 0.5314 0.7173 0.7260; neighbours 3 Li at 1.89–1.98 Å, 1 Mn at 2.06 Å
F ×1 at 0.9937 0.2429 0.2712; neighbours 1 Mn at 1.96 Å, 3 Li at 2.01–2.12 Å
F ×1 at 0.9884 0.2347 0.7289; neighbours 2 Li at 1.95–2.13 Å, 2 Mn at 1.98–2.18 Å
F ×1 at 0.5084 0.2485 0.7382; neighbours 2 Li at 1.89–2.05 Å, 2 Mn at 2.10 Å
F ×1 at 0.4961 0.7502 0.2644; neighbours 2 Li at 1.88–2.01 Å, 2 Mn at 2.13 Å
F ×1 at 0.0119 0.7584 0.7285; neighbours 1 Mn at 1.96 Å, 3 Li at 2.03–2.09 Å
F ×1 at 0.4790 0.2762 0.2722; neighbours 3 Li at 1.88–2.08 Å, 1 Mn at 2.06 Å
Volume 147.9 Å³ per formula unit, formation energy -2.907 eV/atom